# Mixtures of solids and their lowest-energy products at 0 K (calculated)

Al2O3 + Y2O3 ⟶ 2 YAlO3   -50 ± 16 kJ/mol
2 Eu2O3 + Np ⟶ 4 EuO + NpO2   -115 ± 20 kJ/mol

---

AuF3 + 3 XeF6 -> XeF4 + AuXe2F17
Formation energies (kcal/mol): AuF3 -88.5; XeF6 -80.1; XeF4 -62.7; AuXe2F17 -281.4.
ΔE = 1×(-62.7) + 1×(-281.4) − 1×(-88.5) − 3×(-80.1) ≈ -15 ± 4 kcal/mol

SnI2 + Ca -> Sn + CaI2
Formation energies (kcal/mol): SnI2 -35.86; Ca 0.00; Sn 0.00; CaI2 -128.42.
ΔE = 1×(0.00) + 1×(-128.42) − 1×(-35.86) − 1×(0.00) ≈ -93 ± 1.8 kcal/mol

Nb2O5 + Re2O7: no products of lower energy found

Cs2O + V2O5 -> 2 CsVO3
Formation energies (kcal/mol): Cs2O -81; V2O5 -375; CsVO3 -285.
ΔE = 2×(-285) − 1×(-81) − 1×(-375) = -114 ± 4 kcal/mol